Crystal structures (computed, machine-learned potential, ±3 kJ/mol per atom)

AlN3F6
Space group P1 (No. 1), 10 atoms in the conventional cell
Cell: a = 5.568 Å, b = 5.624 Å, c = 5.720 Å, α = 79.50 °, β = 78.91 °, γ = 78.56 °
Al ×1 at 0.0541 0.0545 0.0628; neighbours 3 F at 1.63 Å, 1 N at 2.28 Å
N ×1 at 0.5167 0.5179 0.5116; neighbours 3 F at 1.37 Å
N ×1 at 0.8287 0.8253 0.8148
N ×1 at 0.2387 0.2492 0.2789; neighbours 1 Al at 2.28 Å
F ×1 at 0.1968 0.7820 0.1607; neighbours 1 Al at 1.63 Å
F ×1 at 0.6977 0.6301 0.3611; neighbours 1 N at 1.37 Å
F ×1 at 0.7739 0.1537 0.1944; neighbours 1 Al at 1.63 Å
F ×1 at 0.1646 0.1995 0.8022; neighbours 1 Al at 1.63 Å
F ×1 at 0.3830 0.7067 0.6281; neighbours 1 N at 1.37 Å
F ×1 at 0.6457 0.3811 0.6855; neighbours 1 N at 1.37 Å
Volume 170.3 Å³ per formula unit, formation energy -466 kJ/mol

Na3AlF6
Space group P2_1/c (No. 14), 20 atoms in the conventional cell
Cell: a = 5.346 Å, b = 5.562 Å, c = 9.344 Å, β = 124.59 °
Na ×4 at 0.7707 0.4434 0.7541; neighbours 8 F at 2.26–2.83 Å
Na ×2 at 0.0000 0.5000 0.5000; neighbours 6 F at 2.21–2.27 Å
Al ×2 at 0.5000 0.5000 0.0000; neighbours 6 F at 1.80 Å
F ×4 at 0.7314 0.7688 0.0673; neighbours 1 Al at 1.81 Å, 4 Na at 2.27–2.83 Å
F ×4 at 0.1779 0.6746 0.9519; neighbours 1 Al at 1.80 Å, 4 Na at 2.21–2.68 Å
F ×4 at 0.3900 0.9509 0.2805; neighbours 1 Al at 1.80 Å, 3 Na at 2.26–2.31 Å
Volume 114.4 Å³ per formula unit, formation energy -3326 kJ/mol

Na3AlF6
Space group Immm (No. 71), 20 atoms in the conventional cell
Cell: a = 5.422 Å, b = 5.711 Å, c = 7.889 Å
Na ×4 at 0.5000 0.0000 0.7836; neighbours 8 F at 2.55–2.89 Å
Na ×2 at 0.0000 0.0000 0.5000; neighbours 6 F at 2.15 Å
Al ×2 at 0.5000 0.5000 0.5000; neighbours 6 F at 1.79 Å
F ×8 at 0.7370 0.2820 0.5000; neighbours 1 Al at 1.79 Å, 3 Na at 2.15–2.55 Å
F ×4 at 0.0000 0.0000 0.7731; neighbours 1 Al at 1.79 Å, 5 Na at 2.15–2.89 Å
Volume 122.1 Å³ per formula unit, formation energy -3258 kJ/mol

Na3AlF6
Space group R-3 (No. 148), 30 atoms in the conventional cell
Cell: a = 5.520 Å, c = 13.340 Å
Na ×3 at 0.3333 0.6667 0.6667; neighbours 6 F at 2.24 Å
Na ×6 at 0.0000 0.0000 0.2702; neighbours 6 F at 2.24–2.49 Å
Al ×3 at 0.0000 0.0000 0.5000; neighbours 6 F at 1.80 Å
F ×18 at 0.2421 0.9585 0.5789; neighbours 1 Al at 1.80 Å, 3 Na at 2.24–2.49 Å
Volume 117.4 Å³ per formula unit, formation energy -3315 kJ/mol

Na3Al2P2O8F3
Space group Cm (No. 8), 36 atoms in the conventional cell
Cell: a = 8.740 Å, b = 10.300 Å, c = 6.178 Å, β = 134.94 °
Na ×2 at 0.9828 0.0000 0.2621; neighbours 2 F at 2.35 Å, 4 O at 2.46 Å
Na ×2 at 0.7278 0.5000 0.0249; neighbours 4 O at 2.33–2.51 Å, 3 F at 2.39–2.43 Å
Na ×2 at 0.2469 0.5000 0.5558; neighbours 4 O at 2.34–2.49 Å, 3 F at 2.40–2.42 Å
Al ×4 at 0.9946 0.3219 0.9848; neighbours 2 F at 1.82–1.84 Å, 4 O at 1.84–1.91 Å
P ×4 at 0.4953 0.2500 0.4970; neighbours 4 O at 1.51–1.53 Å
O ×4 at 0.5066 0.1598 0.7013; neighbours 1 P at 1.51 Å, 1 Al at 1.84 Å
O ×4 at 0.6908 0.3413 0.6821; neighbours 1 P at 1.53 Å, 1 Al at 1.89 Å, 2 Na at 2.46–2.51 Å
O ×4 at 0.2984 0.3401 0.3091; neighbours 1 P at 1.53 Å, 1 Al at 1.89 Å, 2 Na at 2.46–2.49 Å
O ×4 at 0.4859 0.1650 0.2846; neighbours 1 P at 1.53 Å, 1 Al at 1.91 Å, 2 Na at 2.33 Å
F ×2 at 0.4956 0.0000 0.0054; neighbours 2 Al at 1.84 Å, 2 Na at 2.42 Å
F ×4 at 0.9928 0.1453 0.9794; neighbours 1 Al at 1.82 Å, 3 Na at 2.35–2.40 Å
Volume 196.8 Å³ per formula unit, formation energy -5307 kJ/mol

Na5AlP2O8F2
Space group P-3 (No. 147), 54 atoms in the conventional cell
Cell: a = 10.409 Å, c = 6.557 Å
Na ×2 at 0.6667 0.3333 0.4142; neighbours 3 O at 2.32 Å, 3 F at 2.36 Å
Na ×2 at 0.3333 0.6667 0.0219; neighbours 3 F at 2.31 Å, 6 O at 2.32–2.84 Å
Na ×6 at 0.1702 0.8554 0.7662; neighbours 5 O at 2.31–2.53 Å, 1 F at 2.34 Å
Na ×3 at 0.0000 0.5000 0.5000; neighbours 4 O at 2.28–2.38 Å, 2 F at 2.43 Å
Na ×1 at 0.0000 0.0000 0.5000; neighbours 6 O at 2.48 Å
Na ×1 at 0.0000 0.0000 0.0000; neighbours 6 O at 2.42 Å
Al ×3 at 0.5000 0.5000 0.0000; neighbours 2 F at 1.82 Å, 4 O at 1.87–1.89 Å
P ×6 at 0.8135 0.1844 0.7502; neighbours 4 O at 1.52–1.55 Å
O ×6 at 0.5666 0.6958 0.0783; neighbours 1 P at 1.55 Å, 1 Al at 1.87 Å, 2 Na at 2.32–2.44 Å
O ×6 at 0.4274 0.0776 0.7982; neighbours 1 P at 1.55 Å, 1 Al at 1.89 Å, 3 Na at 2.38–2.84 Å
O ×6 at 0.9039 0.7984 0.7566; neighbours 1 P at 1.53 Å, 4 Na at 2.42–2.53 Å
O ×6 at 0.4322 0.2570 0.5440; neighbours 1 P at 1.52 Å, 3 Na at 2.28–2.32 Å
F ×6 at 0.8633 0.3825 0.1894; neighbours 1 Al at 1.82 Å, 4 Na at 2.31–2.43 Å
Volume 205.1 Å³ per formula unit, formation energy -4916 kJ/mol

---

Crystal structures (±0.7 kcal/mol per atom)

### Na3Al2P2O8F3
Space group Cmc2_1 (No. 36), 72 atoms in the conventional cell
Cell: a = 10.319 Å, b = 8.755 Å, c = 8.740 Å
Na ×4 at 0.5000 0.5252 0.9878
Na ×4 at 0.5000 0.7734 0.2199
Na ×4 at 0.5000 0.1250 0.3469
Al ×8 at 0.6787 0.2458 0.0043
P ×8 at 0.7464 0.5022 0.2495
O ×8 at 0.6601 0.4048 0.1475
O ×8 at 0.8345 0.4048 0.3512
O ×8 at 0.8389 0.6013 0.1564
O ×8 at 0.6578 0.6033 0.3470
F ×4 at 0.5000 0.2474 0.9966
F ×8 at 0.3548 0.7453 0.0056
Volume 197.4 Å³ per formula unit, formation energy -1270 kcal/mol

### NaAlPO4F
Space group C2/c (No. 15), 32 atoms in the conventional cell
Cell: a = 6.385 Å, b = 8.200 Å, c = 6.839 Å, β = 115.42 °
Na ×4 at 0.0000 0.3318 0.2500
Al ×4 at 0.0000 0.0000 0.0000
P ×4 at 0.0000 0.6828 0.2500
O ×8 at 0.0953 0.2095 0.6219
O ×8 at 0.8086 0.4298 0.5967
F ×4 at 0.0000 0.9301 0.7500
Volume 80.9 Å³ per formula unit, formation energy -567 kcal/mol

### Rb2NaAl6F21
Space group C2 (No. 5), 60 atoms in the conventional cell
Cell: a = 11.990 Å, b = 6.942 Å, c = 10.099 Å, β = 113.24 °
Rb ×4 at 0.1366 0.9895 0.4065
Na ×2 at 0.5000 0.0107 0.5000
Al ×4 at 0.6865 0.7722 0.8068
Al ×4 at 0.6866 0.2729 0.8098
Al ×4 at 0.4363 0.0232 0.8089
F ×4 at 0.6237 0.0649 0.3762
F ×4 at 0.3249 0.8385 0.7890
F ×4 at 0.6606 0.2052 0.1652
F ×4 at 0.7312 0.7832 0.9989
F ×4 at 0.5520 0.2046 0.8383
F ×4 at 0.3607 0.7709 0.3804
F ×4 at 0.8546 0.0235 0.1880
F ×4 at 0.7303 0.0227 0.8128
F ×2 at 0.5000 0.9775 0.0000
F ×4 at 0.6081 0.2656 0.6247
F ×4 at 0.4652 0.8392 0.2131
Volume 386.2 Å³ per formula unit, formation energy -2621 kcal/mol